# Relaxed crystal structures (computed, ±5 kJ/mol per atom)

NaCdAlF6
Space group Pnma (No. 62), 36 atoms in the conventional cell
Cell: a = 12.383 Å, b = 3.623 Å, c = 9.867 Å
Na ×4 at 0.4133 0.7500 0.1767; neighbours 6 F at 2.26–2.48 Å
Al ×4 at 0.3363 0.7500 0.8193; neighbours 6 F at 1.75–1.82 Å
Cd ×4 at 0.8796 0.2500 0.0002; neighbours 7 F at 2.23–2.28 Å
F ×4 at 0.1444 0.2500 0.1375; neighbours 1 Al at 1.81 Å, 2 Cd at 2.28 Å
F ×4 at 0.9578 0.7500 0.0972; neighbours 3 Cd at 2.23–2.27 Å, 1 Na at 2.30 Å
F ×4 at 0.5249 0.2500 0.1477; neighbours 1 Al at 1.75 Å, 2 Na at 2.30 Å
F ×4 at 0.6987 0.2500 0.0042; neighbours 1 Al at 1.79 Å, 1 Cd at 2.24 Å, 1 Na at 2.26 Å
F ×4 at 0.3081 0.2500 0.2870; neighbours 1 Al at 1.82 Å, 1 Cd at 2.28 Å, 2 Na at 2.48 Å
F ×4 at 0.3341 0.2500 0.8124; neighbours 2 Al at 1.81 Å
Volume 110.7 Å³ per formula unit, formation energy -2828 kJ/mol

Na3MoO4F
Space group Pnma (No. 62), 36 atoms in the conventional cell
Cell: a = 5.547 Å, b = 7.462 Å, c = 12.785 Å
Na ×4 at 0.7266 0.2500 0.1073; neighbours 2 F at 2.21–2.40 Å, 4 O at 2.37–2.56 Å
Na ×8 at 0.7256 0.5405 0.8201; neighbours 2 F at 2.26–2.31 Å, 4 O at 2.34–2.68 Å
Mo ×4 at 0.2104 0.2500 0.9157; neighbours 4 O at 1.76 Å
O ×4 at 0.3245 0.2500 0.0443; neighbours 1 Mo at 1.76 Å, 3 Na at 2.35–2.37 Å
O ×8 at 0.3128 0.4427 0.8493; neighbours 1 Mo at 1.76 Å, 3 Na at 2.34–2.43 Å
O ×4 at 0.8907 0.2500 0.9201; neighbours 1 Mo at 1.77 Å, 3 Na at 2.56–2.68 Å
F ×4 at 0.0039 0.2500 0.2315; neighbours 6 Na at 2.21–2.40 Å
Volume 132.3 Å³ per formula unit, formation energy -2041 kJ/mol

Ti2Ta2NbC5
Space group R3m (No. 160), 30 atoms in the conventional cell
Cell: a = 3.117 Å, c = 38.053 Å
Ta ×3 at 0.0000 0.0000 0.0999; neighbours 6 C at 2.21–2.22 Å, 9 Ta at 3.12–3.16 Å, 3 Nb at 3.15 Å
Ta ×3 at 0.3333 0.6667 0.1683; neighbours 6 C at 2.20–2.22 Å, 3 Ti at 3.10 Å, 9 Ta at 3.12–3.16 Å
Ti ×3 at 0.6667 0.3333 0.2347; neighbours 6 C at 2.17–2.20 Å, 9 Ti at 3.03–3.12 Å, 3 Ta at 3.10 Å
Ti ×3 at 0.0000 0.0000 0.2988; neighbours 6 C at 2.18 Å, 9 Ti at 3.03–3.12 Å, 3 Nb at 3.10 Å
Nb ×3 at 0.6667 0.3333 0.0319; neighbours 6 C at 2.21 Å, 3 Ti at 3.10 Å, 6 Nb at 3.12 Å, 3 Ta at 3.15 Å
C ×3 at 0.3333 0.6667 0.2666; neighbours 6 Ti at 2.17 Å
C ×3 at 0.6667 0.3333 0.1341; neighbours 6 Ta at 2.22 Å
C ×3 at 0.0000 0.0000 0.2016; neighbours 3 Ti at 2.20 Å, 3 Ta at 2.20 Å
C ×3 at 0.6667 0.3333 0.3313; neighbours 3 Ti at 2.18 Å, 3 Nb at 2.21 Å
C ×3 at 0.3333 0.6667 0.0664; neighbours 3 Ta at 2.21 Å, 3 Nb at 2.23 Å
Volume 106.7 Å³ per formula unit, formation energy -780 kJ/mol